Polymorphs of ZnS (calculated, ±0.3 kcal/mol)

A) P3m1, 39.3 Å³ per formula unit, relative energy 0.0 kcal/mol
   Zn: 4 S at 2.34 Å
   S: 4 Zn at 2.34 Å

B) F-43m, 39.3 Å³ per formula unit, relative energy 0.0 kcal/mol
   Zn: 4 S at 2.34 Å
   S: 4 Zn at 2.34 Å

C) P3m1, 39.2 Å³ per formula unit, relative energy 0.6 kcal/mol
   Zn: 3 to 4 S at 2.33–2.37 Å
   S: 3 to 4 Zn at 2.33–2.37 Å

D) R3m, 39.3 Å³ per formula unit, relative energy 0.0 kcal/mol
   Zn: 4 S at 2.34 Å
   S: 4 Zn at 2.34 Å

E) P1, 41.2 Å³ per formula unit, relative energy 20.5 kcal/mol
   Zn: 1 to 5 S at 2.16–2.79 Å, 0 to 1 Zn at 2.36–2.48 Å
   S: 0 to 2 S at 2.06–2.12 Å, 1 to 5 Zn at 2.16–2.79 Å

F) P1, 44.8 Å³ per formula unit, relative energy 23.4 kcal/mol
   Zn: 1 to 5 S at 2.20–2.81 Å, 0 to 2 Zn at 2.34–2.48 Å
   S: 1 to 5 Zn at 2.20–2.81 Å, 0 to 2 S at 2.07–2.12 Å

---

Reaction energies between solids at 0 K

2 ZnS + HfF4 ⟶ 2 ZnF2 + HfS2   2.95 ± 0.2 eV
3 CdO + 2 AlI3 ⟶ 3 CdI2 + Al2O3   -9.59 ± 0.2 eV
6 BeI2 + Zr3N4 ⟶ 2 Be3N2 + 3 ZrI4   -3.11 ± 0.9 eV
3 CdF2 + Nd2Te3 ⟶ 3 CdTe + 2 NdF3   -7.86 ± 0.4 eV
ZnBr2 + CdTe ⟶ ZnTe + CdBr2   0.01 ± 0.15 eV
3 ZnO + 2 AlN ⟶ Zn3N2 + Al2O3   -0.23 ± 0.3 eV
2 NaCl + CaI2 ⟶ 2 NaI + CaCl2   -0.18 ± 0.05 eV
3 Li2O + 2 GdN ⟶ 2 Li3N + Gd2O3   3.14 ± 0.4 eV
3 AgF + ScCl3 ⟶ 3 AgCl + ScF3   -4.89 ± 0.07 eV
3 AgF + ScN ⟶ Ag3N + ScF3   -3.21 ± 0.3 eV

---

Lowest-energy products of mixtures of solids, 0 K

ZnS + Nd2S3: no products of lower energy found

CdTe + Cr: no products of lower energy found

---

Crystal structure (±0.03 eV/atom)

### Li4ZnP2S8
Space group P1 (No. 1), 30 atoms in the conventional cell
Cell: a = 5.651 Å, b = 9.401 Å, c = 11.327 Å, α = 90.08 °, β = 90.09 °, γ = 90.02 °
Li ×1 at 0.9983 0.2496 0.2440; neighbours 4 S at 2.47–2.58 Å
Li ×1 at 0.4998 0.7468 0.5051; neighbours 4 S at 2.49–2.57 Å
Li ×1 at 0.5002 0.0128 0.7524; neighbours 4 S at 2.35–2.41 Å
Li ×1 at 0.5025 0.9896 0.2486; neighbours 4 S at 2.32–2.37 Å
Li ×1 at 0.9977 0.4932 0.5021; neighbours 4 S at 2.37–2.41 Å
Li ×1 at 0.0003 0.5079 0.9959; neighbours 4 S at 2.41–2.46 Å
Li ×1 at 0.5032 0.4922 0.7542; neighbours 4 S at 2.37–2.43 Å
Li ×1 at 0.4955 0.5073 0.2472; neighbours 4 S at 2.34–2.38 Å
Zn ×1 at 0.9963 0.9918 0.9978; neighbours 4 S at 2.33–2.38 Å
Zn ×1 at 0.0041 0.0072 0.5019; neighbours 4 S at 2.31–2.35 Å
P ×1 at 0.4964 0.2482 0.0030; neighbours 4 S at 2.00–2.09 Å
P ×1 at 0.5036 0.2521 0.4958; neighbours 4 S at 2.00–2.09 Å
P ×1 at 0.0020 0.7508 0.7489; neighbours 4 S at 1.99–2.10 Å
P ×1 at 0.9984 0.7491 0.2523; neighbours 4 S at 2.00–2.09 Å
S ×1 at 0.7196 0.1349 0.6036; neighbours 1 P at 2.05 Å, 1 Zn at 2.31 Å, 1 Li at 2.39 Å
S ×1 at 0.7137 0.1219 0.1096; neighbours 1 P at 2.09 Å, 2 Li at 2.34–2.52 Å, 1 Zn at 2.38 Å
S ×1 at 0.2142 0.6334 0.3603; neighbours 1 P at 2.04 Å, 3 Li at 2.36–2.53 Å
S ×1 at 0.2226 0.6422 0.8526; neighbours 1 P at 1.99 Å, 2 Li at 2.40–2.41 Å
S ×1 at 0.2853 0.3668 0.1110; neighbours 1 P at 2.04 Å, 3 Li at 2.35–2.47 Å
S ×1 at 0.2935 0.3631 0.6034; neighbours 1 P at 2.00 Å, 2 Li at 2.37–2.40 Å
S ×1 at 0.7824 0.8695 0.8537; neighbours 1 P at 2.05 Å, 1 Zn at 2.33 Å, 1 Li at 2.38 Å
S ×1 at 0.7872 0.8724 0.3639; neighbours 1 P at 2.09 Å, 2 Li at 2.35–2.57 Å, 1 Zn at 2.35 Å
S ×1 at 0.2761 0.1301 0.8979; neighbours 1 P at 2.05 Å, 1 Zn at 2.34 Å, 1 Li at 2.35 Å
S ×1 at 0.2874 0.1265 0.3880; neighbours 1 P at 2.09 Å, 1 Zn at 2.34 Å, 2 Li at 2.37–2.58 Å
S ×1 at 0.7855 0.6326 0.6428; neighbours 1 P at 2.04 Å, 3 Li at 2.39–2.49 Å
S ×1 at 0.7825 0.6387 0.1470; neighbours 1 P at 2.00 Å, 2 Li at 2.34–2.44 Å
S ×1 at 0.7126 0.3566 0.8968; neighbours 1 P at 2.00 Å, 2 Li at 2.37–2.43 Å
S ×1 at 0.7124 0.3675 0.3850; neighbours 1 P at 2.04 Å, 3 Li at 2.38–2.53 Å
S ×1 at 0.2173 0.8762 0.6401; neighbours 1 P at 2.10 Å, 1 Zn at 2.33 Å, 2 Li at 2.41–2.52 Å
S ×1 at 0.2096 0.8691 0.1450; neighbours 1 P at 2.05 Å, 1 Li at 2.32 Å, 1 Zn at 2.36 Å
Volume 300.9 Å³ per formula unit, formation energy -0.957 eV/atom

---

Lowest-energy products of mixtures of solids, 0 K

ZnS + In: no products of lower energy found
BaSe + Zn: no products of lower energy found
Tm2Te3 + La2Te3: no products of lower energy found
RuO2 + PuO2: no products of lower energy found

---

Polymorphs of Li6Zn3P4S16 (±7 meV/atom)

a) P2_1, 591.3 Å³ per formula unit, relative energy 1 meV/atom; a = 11.401 Å, b = 9.114 Å, c = 22.763 Å, β = 90.2 °
   Li: 4 S at 2.32–2.68 Å
   Zn: 4 S at 2.32–2.37 Å
   P: 4 S at 1.99–2.09 Å
   S: 1 P at 1.99–2.09 Å, 1 to 3 Li at 2.32–2.68 Å, 0 to 1 Zn at 2.32–2.37 Å

b) P2, 591.4 Å³ per formula unit, relative energy 0 meV/atom; a = 11.447 Å, b = 9.024 Å, c = 22.902 Å, β = 90.7 °
   Li: 4 to 5 S at 2.34–2.83 Å
   Zn: 4 S at 2.32–2.39 Å
   P: 4 S at 2.00–2.08 Å
   S: 1 P at 2.00–2.08 Å, 1 to 3 Li at 2.34–2.83 Å, 0 to 1 Zn at 2.32–2.39 Å

c) P1, 592.3 Å³ per formula unit, relative energy 1 meV/atom; a = 9.019 Å, b = 11.467 Å, c = 22.910 Å, α = 90.4 °, β = 90.1 °, γ = 90.0 °
   Li: 4 to 5 S at 2.32–2.91 Å
   Zn: 4 S at 2.31–2.38 Å
   P: 4 S at 2.00–2.09 Å
   S: 1 P at 2.00–2.09 Å, 1 to 3 Li at 2.32–2.91 Å, 0 to 1 Zn at 2.31–2.38 Å

d) P1, 590.9 Å³ per formula unit, relative energy 1 meV/atom; a = 8.959 Å, b = 11.490 Å, c = 22.966 Å, α = 89.1 °, β = 89.9 °, γ = 89.9 °
   Li: 4 to 5 S at 2.33–2.92 Å
   Zn: 4 S at 2.31–2.40 Å
   P: 4 S at 2.00–2.10 Å
   S: 1 P at 2.00–2.10 Å, 0 to 2 Zn at 2.31–2.40 Å, 0 to 3 Li at 2.33–2.92 Å